Crystal structures (calculated, ±5 kJ/mol per atom)

### HoCo3
Space group R-3m (No. 166), 36 atoms in the conventional cell
Cell: a = 4.977 Å, c = 24.191 Å
Ho ×3 at 0.6667 0.3333 0.3333; neighbours 18 Co at 2.87–3.18 Å, 2 Ho at 3.39 Å
Ho ×6 at 0.6667 0.3333 0.4736; neighbours 12 Co at 2.87–3.06 Å, 4 Ho at 3.15–3.39 Å
Co ×3 at 0.0000 0.0000 0.5000; neighbours 6 Co at 2.51 Å, 6 Ho at 2.94 Å
Co ×6 at 0.0000 0.0000 0.3338; neighbours 9 Co at 2.43–2.87 Å, 3 Ho at 2.87 Å
Co ×18 at 0.1673 0.8327 0.4148; neighbours 7 Co at 2.43–2.51 Å, 5 Ho at 2.87–3.18 Å
Volume 57.7 Å³ per formula unit, formation energy -69 kJ/mol

### V5Ge3
Space group I4/mcm (No. 140), 32 atoms in the conventional cell
Cell: a = 9.560 Å, c = 4.830 Å
V ×16 at 0.2272 0.0754 0.0000; neighbours 6 Ge at 2.52–2.76 Å, 9 V at 2.67–3.24 Å
V ×4 at 0.5000 0.0000 0.7500; neighbours 10 V at 2.42–2.96 Å, 4 Ge at 2.54 Å
Ge ×8 at 0.6655 0.1655 0.0000; neighbours 10 V at 2.52–2.76 Å
Ge ×4 at 0.5000 0.5000 0.2500; neighbours 2 Ge at 2.42 Å, 8 V at 2.59 Å
Volume 110.4 Å³ per formula unit, formation energy -326 kJ/mol

### ErAg2Al
Space group Fm-3m (No. 225), 16 atoms in the conventional cell
Cell: a = 6.722 Å
Er ×4 at 0.5000 0.5000 0.5000; neighbours 8 Ag at 2.91 Å, 6 Al at 3.36 Å
Al ×4 at 0.0000 0.0000 0.0000; neighbours 8 Ag at 2.91 Å, 6 Er at 3.36 Å
Ag ×8 at 0.2500 0.2500 0.7500; neighbours 4 Er at 2.91 Å, 4 Al at 2.91 Å, 6 Ag at 3.36 Å
Volume 75.9 Å³ per formula unit, formation energy -126 kJ/mol

### Ba3AsN
Space group Pm (No. 6), 5 atoms in the conventional cell
Cell: a = 5.333 Å, b = 5.282 Å, c = 5.482 Å, β = 91.22 °
Ba ×1 at 0.8686 0.5000 0.5899; neighbours 2 N at 2.54–2.94 Å, 4 As at 3.68–3.84 Å
Ba ×1 at 0.4053 0.5000 0.0575; neighbours 2 N at 2.56–2.82 Å, 4 As at 3.57–4.06 Å
Ba ×1 at 0.9532 0.0000 0.1069; neighbours 2 N at 2.67 Å, 4 As at 3.59–4.15 Å
As ×1 at 0.3910 0.0000 0.6186; neighbours 12 Ba at 3.57–4.15 Å
N ×1 at 0.8820 0.5000 0.1271; neighbours 6 Ba at 2.54–2.94 Å
Volume 154.4 Å³ per formula unit, formation energy -425 kJ/mol

### LiCrSiO4
Space group Pnma (No. 62), 28 atoms in the conventional cell
Cell: a = 9.986 Å, b = 5.656 Å, c = 4.686 Å
Li ×4 at 0.0000 0.0000 0.0000; neighbours 6 O at 2.01–2.16 Å
Cr ×4 at 0.7682 0.7500 0.4984; neighbours 6 O at 1.95–2.04 Å
Si ×4 at 0.4081 0.2500 0.0603; neighbours 4 O at 1.60–1.66 Å
O ×4 at 0.5578 0.2500 0.1895; neighbours 1 Si at 1.61 Å, 1 Cr at 1.95 Å, 2 Li at 2.11 Å
O ×4 at 0.0999 0.7500 0.2198; neighbours 1 Si at 1.60 Å, 1 Cr at 1.97 Å, 2 Li at 2.01 Å
O ×8 at 0.3280 0.0309 0.2230; neighbours 1 Si at 1.66 Å, 2 Cr at 1.99–2.04 Å, 1 Li at 2.16 Å
Volume 66.2 Å³ per formula unit, formation energy -1846 kJ/mol

### Re3Sn
Space group P6_3/mmc (No. 194), 8 atoms in the conventional cell
Cell: a = 5.643 Å, c = 4.558 Å
Re ×6 at 0.3309 0.1654 0.7500; neighbours 8 Re at 2.79–2.84 Å, 4 Sn at 2.81 Å
Sn ×2 at 0.6667 0.3333 0.2500; neighbours 12 Re at 2.81 Å
Volume 62.9 Å³ per formula unit, formation energy 192 kJ/mol

### Na4Mg2Nb2Si3S3O24
Space group P1 (No. 1), 114 atoms in the conventional cell
Cell: a = 8.706 Å, b = 8.779 Å, c = 22.186 Å, α = 90.41 °, β = 90.63 °, γ = 119.68 °
Na: neighbours 5 to 8 O at 2.22–3.05 Å
Mg: neighbours 5 to 6 O at 1.88–2.52 Å
Nb: neighbours 6 O at 1.81–2.28 Å
Si: neighbours 4 O at 1.55–1.73 Å
S: neighbours 4 O at 1.42–1.55 Å
O: neighbours 0 to 1 Si at 1.55–1.73 Å, 0 to 1 Mg at 1.88–2.52 Å, 0 to 3 Na at 2.22–3.05 Å, 0 to 1 S at 1.42–1.55 Å, 0 to 1 Nb at 1.81–2.28 Å
Volume 491.0 Å³ per formula unit, formation energy -8901 kJ/mol

### LiHf
Space group P-6m2 (No. 187), 2 atoms in the conventional cell
Cell: a = 2.959 Å, c = 5.452 Å
Li ×1 at 0.3333 0.6667 0.0000; neighbours 6 Li at 2.96 Å, 6 Hf at 3.22 Å
Hf ×1 at 0.6667 0.3333 0.5000; neighbours 6 Hf at 2.96 Å, 6 Li at 3.22 Å
Volume 41.3 Å³ per formula unit, formation energy 73 kJ/mol

* * *

Crystal structures (±0.05 eV per atom)

### Ta5Ge3
Space group I4/mcm (No. 140), 32 atoms in the conventional cell
Cell: a = 6.607 Å, c = 12.017 Å
Ta ×16 at 0.8391 0.6609 0.3464
Ta ×4 at 0.0000 0.0000 0.5000
Ge ×8 at 0.6361 0.1361 0.0000
Ge ×4 at 0.5000 0.5000 0.2500
Volume 131.1 Å³ per formula unit, formation energy −3.91 eV per formula unit
Same arrangement of atoms: Ca5Hg3, Nb5Si3, Tb5Tl3, Eu5Ge3

### LaTa3
Space group P6_3/mmc (No. 194), 8 atoms in the conventional cell
Cell: a = 6.506 Å, c = 5.002 Å
La ×2 at 0.3333 0.6667 0.7500
Ta ×6 at 0.1418 0.2836 0.2500
Volume 91.7 Å³ per formula unit, formation energy 2.40 eV per formula unit

### NdPt3B
Space group P4mm (No. 99), 5 atoms in the conventional cell
Cell: a = 3.975 Å, c = 5.046 Å
Nd ×1 at 0.0000 0.0000 0.9800
B ×1 at 0.5000 0.5000 0.6896
Pt ×2 at 0.0000 0.5000 0.4978
Pt ×1 at 0.5000 0.5000 0.1026
Volume 79.7 Å³ per formula unit, formation energy −4.30 eV per formula unit
Same arrangement of atoms: LaPt3Si, SmPt3Si, CePt3Si